Lowest-energy products of mixtures of solids, 0 K (calculated, from a machine-learned potential)

12 HF + 4 Co → 3 H2 + 4 CoF2 + 2 H3F2   -1.89 ± 1.5 eV
HoF3 + Mn: no products of lower energy found
TcF4 + 2 KF → K2TcF6   -2.60 ± 0.07 eV
TiSe2 + 4 Li → Ti + 2 Li2Se   -5.03 ± 0.3 eV
YbBr3 + Os: no products of lower energy found
HgF2 + XeF2: no products of lower energy found